# Polymorphs of KN2 (computed, ±1.9 kJ/mol)

A) Cmcm, 54.4 Å³ per formula unit, relative energy 0.0 kJ/mol
   K: 10 N at 2.70–2.94 Å
   N: 1 N at 1.17 Å, 5 K at 2.70–2.94 Å

B) Immm, 58.8 Å³ per formula unit, relative energy 9.4 kJ/mol
   K: 8 N at 2.82–2.90 Å
   N: 1 N at 1.18 Å, 4 K at 2.82–2.90 Å


# Polymorphs of KNO3 (±7 meV/atom)

1) R3m, 73.2 Å³ per formula unit, energy above the lowest 3 meV/atom
   K: 9 O at 2.76–2.85 Å
   N: 3 O at 1.25 Å
   O: 1 N at 1.25 Å, 3 K at 2.76–2.85 Å
2) Pnma, 75.3 Å³ per formula unit, energy above the lowest 0 meV/atom
   K: 9 O at 2.78–2.86 Å
   N: 3 O at 1.25 Å
   O: 1 N at 1.25 Å, 3 K at 2.79–2.84 Å
   O: 1 N at 1.25 Å, 3 K at 2.78–2.86 Å
3) P2_1/m, 76.4 Å³ per formula unit, energy above the lowest 9 meV/atom
   K: 9 O at 2.70–2.89 Å
   N: 3 O at 1.25 Å
   O: 1 N at 1.25 Å, 3 K at 2.73–2.89 Å
   O: 1 N at 1.25 Å, 3 K at 2.70–2.86 Å
4) P2_1/m, 76.1 Å³ per formula unit, energy above the lowest 9 meV/atom
   K: 9 O at 2.70–2.89 Å
   N: 3 O at 1.25 Å
   O: 1 N at 1.25 Å, 3 K at 2.73–2.89 Å
   O: 1 N at 1.25 Å, 3 K at 2.70–2.86 Å
5) R3m, 73.4 Å³ per formula unit, energy above the lowest 3 meV/atom
   K: 9 O at 2.76–2.85 Å
   N: 3 O at 1.25 Å
   O: 1 N at 1.25 Å, 3 K at 2.76–2.85 Å
6) Pmmn, 66.1 Å³ per formula unit, energy above the lowest 10 meV/atom
   K: 12 O at 2.78–3.09 Å
   N: 3 O at 1.25 Å
   O: 1 N at 1.25 Å, 4 K at 2.78–3.00 Å
   O: 1 N at 1.25 Å, 4 K at 2.78–3.09 Å


# Polymorphs of KNS2O4F2 (±1.5 kcal/mol)

1) Pbca, 146.7 Å³ per formula unit, energy above the lowest 0.0 kcal/mol
   K: 5 to 8 O at 2.63–3.09 Å, 1 to 2 F at 2.75–3.40 Å, 0 to 2 N at 2.93–2.97 Å
   S: 2 O at 1.41–1.43 Å, 1 N at 1.56 Å, 1 F at 1.55–1.58 Å
   N: 2 S at 1.56 Å, 1 K at 2.93–2.97 Å
   O: 1 S at 1.41–1.43 Å, 1 to 3 K at 2.63–3.09 Å
   F: 1 S at 1.55–1.58 Å, 0 to 1 K at 2.75–3.40 Å

2) P2_1/c, 145.2 Å³ per formula unit, energy above the lowest 0.2 kcal/mol
   K: 7 to 8 O at 2.65–3.36 Å, 1 F at 2.89–2.95 Å, 1 N at 2.97–3.17 Å
   S: 2 O at 1.42 Å, 1 F at 1.55–1.57 Å, 1 N at 1.56 Å
   N: 2 S at 1.56 Å, 1 K at 2.97–3.17 Å
   O: 1 S at 1.42 Å, 1 to 2 K at 2.65–3.36 Å
   F: 1 S at 1.55–1.57 Å, 0 to 1 K at 2.89–2.95 Å


# Polymorphs of KNa2AlH6 (±7 meV/atom)

1) P2_1, 152.4 Å³ per formula unit, energy above the lowest 139 meV/atom; a = 6.543 Å, b = 4.466 Å, c = 10.797 Å, β = 105.0 °
   K: 12 H at 2.68–3.38 Å
   Na: 5 to 6 H at 2.20–2.81 Å
   Al: 2 H at 1.67 Å
   H: 0 to 4 Na at 2.20–2.81 Å, 1 to 3 K at 2.68–3.38 Å, 0 to 1 Al at 1.67 Å

2) P2_1, 120.0 Å³ per formula unit, energy above the lowest 0 meV/atom; a = 5.522 Å, b = 5.539 Å, c = 7.849 Å, β = 90.1 °
   K: 12 H at 2.58–3.25 Å
   Na: 6 to 8 H at 2.12–2.73 Å
   Al: 6 H at 1.72–1.78 Å
   H: 1 Al at 1.72–1.78 Å, 1 to 3 Na at 2.12–2.73 Å, 0 to 4 K at 2.58–3.25 Å

3) P2_1, 169.4 Å³ per formula unit, energy above the lowest 157 meV/atom; a = 6.710 Å, b = 4.542 Å, c = 11.140 Å, β = 93.8 °
   K: 8 H at 2.62–3.47 Å
   Na: 4 to 7 H at 2.16–2.96 Å
   Al: 2 H at 1.65 Å
   H: 1 to 3 Na at 2.16–2.96 Å, 1 to 2 K at 2.62–3.47 Å, 0 to 1 Al at 1.65 Å